# Crystal structures (computed, machine-learned potential, ±0.03 eV per atom)

### Cs2Ti4O9
Space group C2/m (No. 12), 60 atoms in the conventional cell
Cell: a = 20.109 Å, b = 3.820 Å, c = 12.012 Å, β = 107.31 °
Cs ×4 at 0.9128 0.5000 0.4175; neighbours 10 O at 2.88–3.55 Å
Cs ×4 at 0.9827 0.5000 0.1590; neighbours 7 O at 2.96–3.61 Å
Ti ×4 at 0.7480 0.5000 0.6662; neighbours 6 O at 1.74–2.26 Å
Ti ×4 at 0.7920 0.0000 0.1032; neighbours 6 O at 1.78–2.16 Å
Ti ×4 at 0.6701 0.5000 0.1228; neighbours 6 O at 1.76–2.18 Å
Ti ×4 at 0.6331 0.5000 0.3557; neighbours 6 O at 1.71–2.29 Å
O ×4 at 0.7325 0.5000 0.2998; neighbours 4 Ti at 1.97–2.29 Å, 1 Cs at 3.48 Å
O ×4 at 0.6710 0.5000 0.7428; neighbours 2 Ti at 1.78–2.02 Å, 2 Cs at 2.88 Å
O ×4 at 0.8666 0.0000 0.0404; neighbours 2 Ti at 1.87 Å, 2 Cs at 3.02 Å
O ×4 at 0.6965 0.0000 0.1405; neighbours 4 Ti at 1.98–2.26 Å
O ×4 at 0.5513 0.5000 0.3724; neighbours 1 Ti at 1.71 Å, 6 Cs at 3.07–3.55 Å
O ×4 at 0.6900 0.5000 0.5259; neighbours 2 Ti at 1.74–2.02 Å, 2 Cs at 3.04 Å
O ×4 at 0.7678 0.5000 0.0784; neighbours 4 Ti at 1.97–2.18 Å
O ×4 at 0.8421 0.5000 0.6454; neighbours 3 Ti at 1.98 Å, 2 Cs at 3.44–3.61 Å
O ×4 at 0.5976 0.5000 0.1768; neighbours 2 Ti at 1.76–2.05 Å, 2 Cs at 2.96 Å
Volume 220.3 Å³ per formula unit, formation energy -46.34 eV per formula unit

---

### CsTiO3
Space group Cmm2 (No. 35), 10 atoms in the conventional cell
Cell: a = 5.255 Å, b = 5.288 Å, c = 6.251 Å
Cs ×2 at 0.5000 0.0000 0.0804; neighbours 8 O at 2.97–3.15 Å
Ti ×2 at 0.5000 0.5000 0.5866; neighbours 5 O at 1.70–1.96 Å
O ×4 at 0.7500 0.7500 0.4875; neighbours 2 Ti at 1.96 Å, 2 Cs at 3.15 Å
O ×2 at 0.5000 0.5000 0.8580; neighbours 1 Ti at 1.70 Å, 4 Cs at 2.97 Å
Volume 86.9 Å³ per formula unit, formation energy -11.81 eV per formula unit

---

### Cs2TiW3O12
Space group P1 (No. 1), 18 atoms in the conventional cell
Cell: a = 7.159 Å, b = 7.164 Å, c = 7.164 Å, α = 61.87 °, β = 61.71 °, γ = 61.68 °
Cs ×1 at 0.3770 0.3524 0.3849; neighbours 18 O at 3.07–3.97 Å
Cs ×1 at 0.6218 0.6155 0.6478; neighbours 18 O at 3.07–3.97 Å
Ti ×1 at 0.9971 0.0322 0.9692; neighbours 6 O at 1.86–2.03 Å
W ×1 at 0.4992 0.9685 0.0308; neighbours 6 O at 1.80–2.12 Å
W ×1 at 0.0240 0.4779 0.0233; neighbours 6 O at 1.80–2.14 Å
W ×1 at 0.9765 0.9767 0.5223; neighbours 6 O at 1.80–2.14 Å
O ×1 at 0.0588 0.6857 0.6826; neighbours 2 W at 1.80–2.14 Å, 3 Cs at 3.24–3.71 Å
O ×1 at 0.6869 0.0715 0.0447; neighbours 1 W at 1.87 Å, 1 Ti at 1.93 Å, 3 Cs at 3.19–3.97 Å
O ×1 at 0.6838 0.0549 0.6849; neighbours 2 W at 1.80–2.12 Å, 3 Cs at 3.11–3.72 Å
O ×1 at 0.0570 0.7018 0.0461; neighbours 1 W at 1.82 Å, 1 Ti at 2.03 Å, 3 Cs at 3.39–3.91 Å
O ×1 at 0.0609 0.0712 0.6716; neighbours 1 Ti at 1.86 Å, 1 W at 1.91 Å, 3 Cs at 3.07–3.77 Å
O ×1 at 0.6863 0.6847 0.0613; neighbours 2 W at 1.80–2.11 Å, 3 Cs at 3.30–3.81 Å
O ×1 at 0.9422 0.3173 0.3141; neighbours 2 W at 1.80–2.14 Å, 3 Cs at 3.24–3.73 Å
O ×1 at 0.3132 0.9545 0.9294; neighbours 1 W at 1.85 Å, 1 Ti at 1.96 Å, 3 Cs at 3.19–3.97 Å
O ×1 at 0.3148 0.9381 0.3154; neighbours 2 W at 1.80–2.12 Å, 3 Cs at 3.29–3.81 Å
O ×1 at 0.9395 0.3285 0.9287; neighbours 1 Ti at 1.86 Å, 1 W at 1.91 Å, 3 Cs at 3.07–3.78 Å
O ×1 at 0.9439 0.9539 0.2981; neighbours 1 W at 1.82 Å, 1 Ti at 2.03 Å, 3 Cs at 3.40–3.90 Å
O ×1 at 0.3168 0.3146 0.9449; neighbours 2 W at 1.80–2.12 Å, 3 Cs at 3.11–3.72 Å
Volume 270.0 Å³ per formula unit, formation energy -45.18 eV per formula unit

---

### CsTl3O5
Space group Pnma (No. 62), 36 atoms in the conventional cell
Cell: a = 10.163 Å, b = 3.477 Å, c = 17.124 Å
Cs ×4 at 0.5328 0.2500 0.1258; neighbours 8 O at 3.07–3.62 Å
Tl ×4 at 0.1817 0.2500 0.1786; neighbours 6 O at 2.16–2.40 Å
Tl ×4 at 0.3515 0.2500 0.5103; neighbours 6 O at 2.17–2.42 Å
Tl ×4 at 0.1131 0.2500 0.8378; neighbours 6 O at 2.12–2.68 Å
O ×4 at 0.0235 0.2500 0.0745; neighbours 6 Tl at 2.27–2.68 Å
O ×4 at 0.2315 0.2500 0.9433; neighbours 3 Tl at 2.17–2.25 Å, 2 Cs at 3.19 Å
O ×4 at 0.2975 0.2500 0.2847; neighbours 3 Tl at 2.16 Å, 2 Cs at 3.10–3.62 Å
O ×4 at 0.2238 0.2500 0.6122; neighbours 3 Tl at 2.17–2.29 Å, 2 Cs at 3.14 Å
O ×4 at 0.4353 0.2500 0.7274; neighbours 3 Tl at 2.12–2.27 Å, 2 Cs at 3.07 Å
Volume 151.3 Å³ per formula unit, formation energy -9.14 eV per formula unit

---

### Cs8Tl8O
Space group R-3 (No. 148), 51 atoms in the conventional cell
Cell: a = 8.861 Å, c = 30.648 Å
Cs ×6 at 0.3333 0.6667 0.3388; neighbours 6 Tl at 3.79–3.85 Å, 9 Cs at 4.43–5.13 Å
Cs ×18 at 0.3080 0.2215 0.5495; neighbours 1 O at 2.87 Å, 5 Tl at 3.84–4.18 Å, 6 Cs at 3.89–4.48 Å
Tl ×6 at 0.6667 0.3333 0.4540; neighbours 3 Tl at 3.11 Å, 6 Cs at 3.84–4.06 Å
Tl ×18 at 0.5474 0.6710 0.6267; neighbours 5 Tl at 3.09–3.25 Å, 5 Cs at 3.79–4.18 Å
O ×3 at 0.0000 0.0000 0.5000; neighbours 6 Cs at 2.87 Å
Volume 694.6 Å³ per formula unit, formation energy -6.49 eV per formula unit

---

### CsTlO
Space group C2/m (No. 12), 12 atoms in the conventional cell
Cell: a = 13.926 Å, b = 3.723 Å, c = 6.506 Å, β = 106.40 °
Cs ×4 at 0.3811 0.5000 0.6584; neighbours 3 O at 2.94–3.00 Å
Tl ×4 at 0.1478 0.5000 0.8581; neighbours 3 O at 2.31–2.42 Å
O ×4 at 0.2477 0.0000 0.7965; neighbours 3 Tl at 2.31–2.42 Å, 3 Cs at 2.94–3.00 Å
Volume 80.9 Å³ per formula unit, formation energy -3.25 eV per formula unit

---

### CsTlO3
Space group Pm (No. 6), 5 atoms in the conventional cell
Cell: a = 4.763 Å, b = 4.048 Å, c = 4.835 Å, β = 90.09 °
Cs ×1 at 0.9808 0.5000 0.0004; neighbours 12 O at 3.06–3.76 Å
Tl ×1 at 0.4692 0.0000 0.5011; neighbours 6 O at 2.10–2.48 Å
O ×1 at 0.4781 0.0000 0.0005; neighbours 2 Tl at 2.42 Å, 4 Cs at 3.12–3.14 Å
O ×1 at 0.5827 0.5000 0.4972; neighbours 2 Tl at 2.10 Å, 4 Cs at 3.06–3.76 Å
O ×1 at 0.9891 0.0000 0.5008; neighbours 2 Tl at 2.29–2.48 Å, 4 Cs at 3.15 Å
Volume 93.2 Å³ per formula unit, formation energy -2.08 eV per formula unit

---

### CsTmO2
Space group P6_3/mmc (No. 194), 8 atoms in the conventional cell
Cell: a = 3.483 Å, c = 13.511 Å
Cs ×2 at 0.3333 0.6667 0.7500; neighbours 6 O at 3.04 Å
Tm ×2 at 0.0000 0.0000 0.0000; neighbours 6 O at 2.29 Å
O ×4 at 0.3333 0.6667 0.4184; neighbours 3 Tm at 2.29 Å, 3 Cs at 3.04 Å
Volume 71.0 Å³ per formula unit, formation energy -11.97 eV per formula unit